Relaxed crystal structures (computed, machine-learned potential, ±1.2 kcal/mol per atom)

### HfNbCN
Space group R3m (No. 160), 12 atoms in the conventional cell
Cell: a = 3.177 Å, c = 15.657 Å
Hf ×3 at 0.6667 0.3333 0.3315
Nb ×3 at 0.3333 0.6667 0.1695
C ×3 at 0.0000 0.0000 0.2488
N ×3 at 0.6667 0.3333 0.0835
Volume 45.6 Å³ per formula unit, formation energy −114 kcal/mol

### HfNb4CN4
Space group I4/mmm (No. 139), 20 atoms in the conventional cell
Cell: a = 3.132 Å, c = 22.240 Å
Hf ×2 at 0.5000 0.5000 0.5000
Nb ×4 at 0.5000 0.5000 0.9031
Nb ×4 at 0.0000 0.0000 0.7952
C ×2 at 0.0000 0.0000 0.5000
N ×4 at 0.0000 0.0000 0.8971
N ×4 at 0.5000 0.5000 0.8033
Volume 109.1 Å³ per formula unit, formation energy −252 kcal/mol

### Na4HfC8O19
Space group C222_1 (No. 20), 128 atoms in the conventional cell
Cell: a = 7.792 Å, b = 18.359 Å, c = 11.666 Å
Na ×8 at 0.3314 0.2745 0.3404
Na ×4 at 0.1179 0.0000 0.0000
Na ×4 at 0.0000 0.4100 0.2500
Hf ×4 at 0.5000 0.1051 0.2500
C ×8 at 0.1436 0.0951 0.3563
C ×8 at 0.2021 0.0154 0.3424
C ×8 at 0.3642 0.2034 0.0562
C ×8 at 0.3515 0.1254 0.0100
O ×8 at 0.4282 0.2067 0.1575
O ×8 at 0.3515 0.0100 0.2953
O ×8 at 0.0999 0.2793 0.1867
O ×8 at 0.2601 0.1409 0.3237
O ×8 at 0.3904 0.0764 0.0824
O ×8 at 0.1945 0.3845 0.4095
O ×8 at 0.9993 0.1091 0.1073
O ×8 at 0.1122 0.0352 0.6263
O ×8 at 0.3187 0.2551 0.9983
O ×4 at 0.0000 0.2424 0.2500
Volume 417.2 Å³ per formula unit, formation energy −1126 kcal/mol